Relaxed crystal structure (computed, machine-learned potential, ±5 kJ/mol per atom)

Ba2ZnH6O6
Space group P2_1/c (No. 14), 30 atoms in the conventional cell
Cell: a = 6.736 Å, b = 5.216 Å, c = 9.957 Å, β = 97.49 °
Ba ×4 at 0.2714 0.4620 0.7182; neighbours 8 O at 2.54–2.91 Å, 4 H at 2.92–3.07 Å
Zn ×2 at 0.0000 0.5000 0.0000; neighbours 4 O at 1.91–2.11 Å
H ×4 at 0.6322 0.1844 0.4949; neighbours 2 Ba at 2.95–3.07 Å
H ×4 at 0.3501 0.7065 0.4554; neighbours 2 Ba at 2.92–3.02 Å
H ×4 at 0.8575 0.6191 0.6068; neighbours 1 O at 0.97 Å
O ×4 at 0.1266 0.5442 0.2040; neighbours 1 O at 1.49 Å, 1 Zn at 2.11 Å, 3 Ba at 2.75–2.89 Å
O ×4 at 0.6501 0.0343 0.2733; neighbours 1 O at 1.49 Å, 3 Ba at 2.54–2.68 Å
O ×4 at 0.8181 0.7692 0.0303; neighbours 1 H at 0.97 Å, 1 Zn at 1.91 Å, 2 Ba at 2.67–2.91 Å
Volume 173.4 Å³ per formula unit, formation energy -1780 kJ/mol

* * *

Relaxed crystal structures (±0.05 eV per atom)

Be
Space group Im-3m (No. 229), 2 atoms in the conventional cell
Cell: a = 2.500 Å
Be ×2 at 0.0000 0.0000 0.0000; neighbours 8 Be at 2.16 Å
Volume 7.8 Å³ per formula unit, formation energy 0.09 eV per formula unit

Nd2IrGe2
Space group C2/m (No. 12), 20 atoms in the conventional cell
Cell: a = 10.704 Å, b = 4.201 Å, c = 10.160 Å, β = 90.97 °
Nd ×4 at 0.2971 0.0000 0.7967; neighbours 6 Ge at 2.89–3.37 Å, 3 Ir at 3.07–3.11 Å, 7 Nd at 3.51–4.76 Å
Nd ×4 at 0.3665 0.5000 0.5311; neighbours 8 Nd at 2.94–4.20 Å, 2 Ir at 2.99–3.54 Å, 5 Ge at 3.05–3.46 Å
Ge ×4 at 0.4231 0.0000 0.3227; neighbours 2 Ir at 2.51 Å, 8 Nd at 3.05–3.46 Å
Ge ×4 at 0.1190 0.0000 0.0076; neighbours 2 Ir at 2.49–2.51 Å, 1 Ge at 2.55 Å, 3 Nd at 2.89–3.02 Å
Ir ×4 at 0.4933 0.5000 0.2113; neighbours 4 Ge at 2.49–2.51 Å, 5 Nd at 2.99–3.54 Å
Volume 114.2 Å³ per formula unit, formation energy -2.58 eV per formula unit

Na7Ca3TiP5SO24
Space group P1 (No. 1), 123 atoms in the conventional cell
Cell: a = 8.928 Å, b = 9.118 Å, c = 21.446 Å, α = 89.35 °, β = 89.31 °, γ = 60.71 °
Na: neighbours 5 to 9 O at 2.15–3.04 Å
Ca: neighbours 6 to 8 O at 2.19–3.01 Å
Ti: neighbours 6 O at 1.85–2.13 Å
P: neighbours 4 O at 1.50–1.60 Å
S: neighbours 4 O at 1.45–1.50 Å
O: neighbours 0 to 1 P at 1.50–1.60 Å, 0 to 2 Ca at 2.19–3.01 Å, 1 to 3 Na at 2.15–3.04 Å, 0 to 1 S at 1.45–1.50 Å, 0 to 1 Ti at 1.85–2.13 Å
Volume 507.5 Å³ per formula unit, formation energy -112.15 eV per formula unit

PdF3
Space group P1 (No. 1), 12 atoms in the conventional cell
Cell: a = 4.962 Å, b = 5.011 Å, c = 7.303 Å, α = 91.12 °, β = 91.14 °, γ = 118.44 °
Pd ×1 at 0.3319 0.6578 0.6560; neighbours 6 F at 1.88–1.95 Å
Pd ×1 at 0.6707 0.3378 0.3453; neighbours 6 F at 1.90–2.18 Å
Pd ×1 at 0.0128 0.0116 0.0039; neighbours 6 F at 2.04–2.21 Å
F ×1 at 0.3412 0.3180 0.1971; neighbours 2 Pd at 1.90–2.11 Å
F ×1 at 0.9458 0.6738 0.1773; neighbours 2 Pd at 2.04 Å
F ×1 at 0.6919 0.0498 0.1811; neighbours 2 Pd at 1.90–2.15 Å
F ×1 at 0.3404 0.9682 0.5057; neighbours 2 Pd at 1.91–2.18 Å
F ×1 at 0.6494 0.6462 0.5091; neighbours 2 Pd at 1.95–1.98 Å
F ×1 at 0.0085 0.3437 0.5011; neighbours 2 Pd at 1.95–2.00 Å
F ×1 at 0.0442 0.6893 0.8052; neighbours 2 Pd at 1.88–2.21 Å
F ×1 at 0.6466 0.9534 0.8084; neighbours 2 Pd at 1.88–2.19 Å
F ×1 at 0.3166 0.3506 0.8099; neighbours 2 Pd at 1.90–2.21 Å
Volume 53.2 Å³ per formula unit, formation energy -4.67 eV per formula unit